Crystal structures (computed, from a machine-learned potential, ±1.2 kcal/mol per atom)

### Na2Hf4Sn4Si5S7O48
Space group P1 (No. 1), 210 atoms in the conventional cell
Cell: a = 8.725 Å, b = 15.103 Å, c = 22.586 Å, α = 90.26 °, β = 90.11 °, γ = 90.15 °
Na: neighbours 5 to 6 O at 2.25–2.85 Å
Hf: neighbours 6 O at 1.86–2.30 Å
Si: neighbours 4 O at 1.58–1.65 Å
Sn: neighbours 6 O at 1.89–2.27 Å
S: neighbours 4 O at 1.44–1.50 Å
O: neighbours 0 to 1 Si at 1.58–1.65 Å, 0 to 1 Sn at 1.89–2.27 Å, 0 to 1 S at 1.44–1.50 Å, 0 to 1 Hf at 1.86–2.30 Å, 0 to 1 Na at 2.25–2.85 Å
Volume 992.0 Å³ per formula unit, formation energy -3771 kcal/mol

### LiSrTiF6
Space group Cc (No. 9), 36 atoms in the conventional cell
Cell: a = 5.243 Å, b = 8.997 Å, c = 10.397 Å, β = 90.29 °
Sr ×4 at 0.4965 0.5008 0.5001; neighbours 6 F at 2.41–2.45 Å
Li ×4 at 0.0080 0.6712 0.2499; neighbours 6 F at 1.99–2.09 Å
Ti ×4 at 0.9990 0.3343 0.2501; neighbours 6 F at 1.92–2.00 Å
F ×4 at 0.1700 0.1886 0.3541; neighbours 1 Ti at 1.92 Å, 1 Li at 2.09 Å, 1 Sr at 2.45 Å
F ×4 at 0.8210 0.8153 0.6419; neighbours 1 Ti at 1.98 Å, 1 Li at 2.00 Å, 1 Sr at 2.41 Å
F ×4 at 0.6875 0.3217 0.3570; neighbours 1 Ti at 1.98 Å, 1 Li at 1.99 Å, 1 Sr at 2.41 Å
F ×4 at 0.8652 0.4928 0.1460; neighbours 1 Ti at 1.92 Å, 1 Li at 2.07 Å, 1 Sr at 2.45 Å
F ×4 at 0.3163 0.6807 0.6455; neighbours 1 Li at 1.99 Å, 1 Ti at 2.00 Å, 1 Sr at 2.41 Å
F ×4 at 0.1363 0.4981 0.8555; neighbours 1 Li at 1.99 Å, 1 Ti at 2.00 Å, 1 Sr at 2.41 Å
Volume 122.6 Å³ per formula unit, formation energy -775 kcal/mol

### Nd2Fe15Co2
Space group R-3m (No. 166), 57 atoms in the conventional cell
Cell: a = 8.520 Å, c = 12.500 Å
Nd ×6 at 0.6667 0.3333 0.9926; neighbours 18 Fe at 3.03–3.28 Å, 1 Co at 3.08 Å, 4 Nd at 3.98–4.92 Å
Fe ×9 at 0.8333 0.6667 0.1667; neighbours 8 Fe at 2.45 Å, 2 Co at 2.62 Å, 2 Nd at 3.28 Å
Fe ×18 at 0.6250 0.6667 0.6667; neighbours 8 Fe at 2.45–2.65 Å, 2 Co at 2.75 Å, 2 Nd at 3.03 Å
Fe ×18 at 0.4986 0.9971 0.8429; neighbours 8 Fe at 2.45–2.65 Å, 1 Co at 2.65 Å, 3 Nd at 3.11–3.26 Å
Co ×6 at 0.6667 0.3333 0.2393; neighbours 1 Co at 2.35 Å, 12 Fe at 2.62–2.75 Å, 1 Nd at 3.08 Å
Volume 261.9 Å³ per formula unit, formation energy 15 kcal/mol